Relaxed crystal structures (computed, machine-learned potential, ±0.7 kcal/mol per atom)

### MgDyS3
Space group C2/m (No. 12), 20 atoms in the conventional cell
Cell: a = 7.704 Å, b = 11.321 Å, c = 6.654 Å, β = 119.63 °
Dy ×4 at 0.2186 0.0000 0.2494
Mg ×4 at 0.5000 0.8385 0.0000
S ×8 at 0.4252 0.6515 0.1542
S ×4 at 0.4186 0.0000 0.7101
Volume 126.1 Å³ per formula unit, formation energy -168 kcal/mol

---

### MgDy2S4
Space group P-1 (No. 2), 28 atoms in the conventional cell
Cell: a = 7.319 Å, b = 8.713 Å, c = 11.544 Å, α = 100.15 °, β = 96.59 °, γ = 91.55 °
Dy ×2 at 0.8614 0.2930 0.6541
Dy ×2 at 0.7507 0.1266 0.9967
Dy ×2 at 0.6301 0.4475 0.3358
Dy ×2 at 0.6403 0.9739 0.3526
Mg ×2 at 0.8635 0.7932 0.6871
Mg ×2 at 0.7559 0.6011 0.9903
S ×2 at 0.8955 0.3536 0.8831
S ×2 at 0.8868 0.8370 0.8969
S ×2 at 0.8459 0.2327 0.3995
S ×2 at 0.7928 0.7155 0.3602
S ×2 at 0.7059 0.0062 0.6059
S ×2 at 0.7008 0.5429 0.6000
S ×2 at 0.5935 0.9358 0.1270
S ×2 at 0.5921 0.3969 0.1059
Volume 179.7 Å³ per formula unit, formation energy -322 kcal/mol

---

### MgDy2S4
Space group P1 (No. 1), 28 atoms in the conventional cell
Cell: a = 6.847 Å, b = 8.339 Å, c = 11.424 Å, α = 90.01 °, β = 96.15 °, γ = 90.10 °
Dy ×1 at 0.7387 0.9708 0.6847
Dy ×1 at 0.1650 0.0672 0.3265
Dy ×1 at 0.2385 0.5285 0.1847
Dy ×1 at 0.6643 0.4331 0.8262
Dy ×1 at 0.2488 0.1126 0.9946
Dy ×1 at 0.7504 0.8467 0.0100
Dy ×1 at 0.7460 0.3863 0.4935
Dy ×1 at 0.2490 0.6536 0.5096
Mg ×1 at 0.1811 0.2003 0.5932
Mg ×1 at 0.7724 0.7964 0.4055
Mg ×1 at 0.6830 0.2997 0.0933
Mg ×1 at 0.2718 0.7031 0.9057
S ×1 at 0.4296 0.2293 0.2155
S ×1 at 0.5535 0.7389 0.7999
S ×1 at 0.4365 0.4015 0.6247
S ×1 at 0.5294 0.5983 0.3567
S ×1 at 0.0534 0.7613 0.2992
S ×1 at 0.9267 0.2712 0.7141
S ×1 at 0.0307 0.9023 0.8565
S ×1 at 0.9387 0.0995 0.1247
S ×1 at 0.3701 0.9667 0.5386
S ×1 at 0.8418 0.0685 0.4652
S ×1 at 0.8708 0.5339 0.0381
S ×1 at 0.3417 0.4308 0.9653
S ×1 at 0.5901 0.1216 0.8910
S ×1 at 0.3954 0.8276 0.0966
S ×1 at 0.0882 0.3787 0.3901
S ×1 at 0.8944 0.6717 0.5963
Volume 162.1 Å³ per formula unit, formation energy -333 kcal/mol


Relaxed crystal structures (±5 kJ/mol per atom)

MgDyVS4
Space group Imma (No. 74), 28 atoms in the conventional cell
Cell: a = 7.473 Å, b = 7.641 Å, c = 10.566 Å
Dy ×4 at 0.5000 0.5000 0.0000
Mg ×4 at 0.0000 0.7500 0.8725
V ×4 at 0.7500 0.7500 0.2500
S ×8 at 0.0000 0.4698 0.7540
S ×8 at 0.7492 0.2500 0.9825
Volume 150.8 Å³ per formula unit, formation energy -1121 kJ/mol

Mg2Dy3VS8
Space group R-3m (No. 166), 42 atoms in the conventional cell
Cell: a = 7.740 Å, c = 18.568 Å
Dy ×9 at 0.1667 0.8333 0.3333
Mg ×6 at 0.3333 0.6667 0.5425
V ×3 at 0.0000 0.0000 0.5000
S ×18 at 0.1545 0.8455 0.5782
S ×6 at 0.0000 0.0000 0.2540
Volume 321.1 Å³ per formula unit, formation energy -2578 kJ/mol

Mg2DySc
Space group Fm-3m (No. 225), 16 atoms in the conventional cell
Cell: a = 7.348 Å
Dy ×4 at 0.0000 0.0000 0.0000
Mg ×8 at 0.7500 0.7500 0.7500
Sc ×4 at 0.0000 0.5000 0.0000
Volume 99.2 Å³ per formula unit, formation energy -26 kJ/mol

MgDy2Se4
Space group Pnma (No. 62), 28 atoms in the conventional cell
Cell: a = 13.096 Å, b = 3.993 Å, c = 13.844 Å
Dy ×4 at 0.6172 0.2500 0.5758
Dy ×4 at 0.6383 0.2500 0.2034
Mg ×4 at 0.6123 0.7500 0.9535
Se ×4 at 0.5075 0.7500 0.1175
Se ×4 at 0.5286 0.2500 0.3827
Se ×4 at 0.7251 0.2500 0.7507
Se ×4 at 0.7609 0.7500 0.5140
Volume 181.0 Å³ per formula unit, formation energy -1294 kJ/mol

MgDy2Se4
Space group Pnma (No. 62), 28 atoms in the conventional cell
Cell: a = 13.997 Å, b = 8.178 Å, c = 6.763 Å
Dy ×4 at 0.0000 0.5000 0.0000
Dy ×4 at 0.2319 0.2500 0.4924
Mg ×4 at 0.0961 0.7500 0.4144
Se ×8 at 0.1714 0.5064 0.2323
Se ×4 at 0.0716 0.2500 0.7462
Se ×4 at 0.0901 0.7500 0.7838
Volume 193.5 Å³ per formula unit, formation energy -1323 kJ/mol

MgDy2Si2
Space group P4/mbm (No. 127), 10 atoms in the conventional cell
Cell: a = 7.126 Å, c = 4.174 Å
Dy ×4 at 0.1778 0.3222 0.5000
Mg ×2 at 0.0000 0.0000 0.0000
Si ×4 at 0.1185 0.6185 0.0000
Volume 106.0 Å³ per formula unit, formation energy -371 kJ/mol

Mg2SmDy
Space group Fm-3m (No. 225), 16 atoms in the conventional cell
Cell: a = 7.585 Å
Sm ×4 at 0.5000 0.5000 0.5000
Dy ×4 at 0.0000 0.5000 0.5000
Mg ×8 at 0.7500 0.2500 0.7500
Volume 109.1 Å³ per formula unit, formation energy -42 kJ/mol

MgDyTl2
Space group Fm-3m (No. 225), 16 atoms in the conventional cell
Cell: a = 7.331 Å
Dy ×4 at 0.0000 0.5000 0.0000
Mg ×4 at 0.0000 0.5000 0.5000
Tl ×8 at 0.2500 0.7500 0.7500
Volume 98.5 Å³ per formula unit, formation energy -129 kJ/mol